Crystal structures (calculated, from a machine-learned potential, ±1.2 kcal/mol per atom)

YNiIn
Space group P-62m (No. 189), 9 atoms in the conventional cell
Cell: a = 7.386 Å, c = 3.760 Å
Y ×3 at 0.0000 0.5891 0.5000
In ×3 at 0.0000 0.2536 0.0000
Ni ×1 at 0.0000 0.0000 0.5000
Ni ×2 at 0.6667 0.3333 0.0000
Volume 59.2 Å³ per formula unit, formation energy -41 kcal/mol

NdNi2In
Space group Pmma (No. 51), 8 atoms in the conventional cell
Cell: a = 5.141 Å, b = 4.071 Å, c = 6.988 Å
Nd ×2 at 0.7500 0.0000 0.7243
In ×2 at 0.7500 0.5000 0.3471
Ni ×2 at 0.0000 0.5000 0.0000
Ni ×2 at 0.7500 0.0000 0.1118
Volume 73.1 Å³ per formula unit, formation energy -46 kcal/mol

* * *

NiIn3 polymorphs (±3 kJ/mol)

1) I4/mmm, 78.7 Å³ per formula unit, energy above the lowest 0.0 kJ/mol; a = 4.266 Å, c = 8.649 Å
   In (0.000, 0.500, 0.250): 8 In at 3.02–3.04 Å, 4 Ni at 3.04 Å
   In (0.500, 0.500, 0.000): 4 Ni at 3.02 Å, 8 In at 3.04 Å
   Ni (0.500, 0.500, 0.500): 12 In at 3.02–3.04 Å
2) Pm-3m, 78.8 Å³ per formula unit, energy above the lowest 4.6 kJ/mol; a = 4.286 Å
   In (0.000, 0.500, 0.500): 8 In at 3.03 Å, 4 Ni at 3.03 Å
   Ni (0.000, 0.000, 0.000): 12 In at 3.03 Å

* * *

LNi9In2 (P4/mbm), L = La, Ce, Pr, Nd, Sm, Eu, Gd, Tb, Dy and Ho (±0.05 eV per atom)

compound,a (Å),c (Å),volume per formula unit (Å³),L–Ni distance (Å),formation energy (eV per formula unit)
LaNi9In2,8.274,4.837,165.6,3.03,-2.95
CeNi9In2,8.225,4.807,162.6,2.99,-3.31
PrNi9In2,8.234,4.821,163.4,3.01,-3.09
NdNi9In2,8.223,4.819,162.9,3.00,-3.08
SmNi9In2,8.205,4.810,161.9,3.00,-3.09
EuNi9In2,8.213,4.817,162.5,3.00,-2.15
GdNi9In2,8.194,4.805,161.3,2.99,-3.09
TbNi9In2,8.185,4.798,160.7,2.98,-3.11
DyNi9In2,8.181,4.792,160.3,2.98,-3.13
HoNi9In2,8.175,4.789,160.0,2.97,-3.11

* * *

Crystal structures (±0.03 eV/atom)

### InTaO3
Space group Pm-3m (No. 221), 5 atoms in the conventional cell
Cell: a = 4.020 Å
Ta ×1 at 0.0000 0.0000 0.0000; neighbours 6 O at 2.01 Å
In ×1 at 0.5000 0.5000 0.5000; neighbours 12 O at 2.84 Å
O ×3 at 0.0000 0.0000 0.5000; neighbours 2 Ta at 2.01 Å, 4 In at 2.84 Å
Volume 64.9 Å³ per formula unit, formation energy -2.291 eV/atom

### In2Te3O9
Space group Pnma (No. 62), 56 atoms in the conventional cell
Cell: a = 8.071 Å, b = 18.186 Å, c = 5.436 Å
In ×8 at 0.1859 0.5630 0.7082; neighbours 6 O at 2.12–2.29 Å
Te ×4 at 0.6506 0.7500 0.7265; neighbours 3 O at 1.89 Å
Te ×8 at 0.6355 0.3695 0.8132; neighbours 3 O at 1.89–1.95 Å
O ×8 at 0.6518 0.6243 0.4559; neighbours 1 Te at 1.89 Å, 1 In at 2.16 Å
O ×8 at 0.3242 0.5416 0.3786; neighbours 1 Te at 1.95 Å, 2 In at 2.12–2.15 Å
O ×8 at 0.2949 0.1733 0.0514; neighbours 1 Te at 1.90 Å, 1 In at 2.19 Å
O ×4 at 0.3536 0.7500 0.9465; neighbours 1 Te at 1.89 Å
O ×8 at 0.9340 0.9285 0.5899; neighbours 1 Te at 1.93 Å, 2 In at 2.14–2.29 Å
Volume 199.5 Å³ per formula unit, formation energy -1.462 eV/atom

### In2TeO6
Space group P321 (No. 150), 27 atoms in the conventional cell
Cell: a = 8.859 Å, c = 4.806 Å
In ×3 at 0.6301 0.0000 0.0000; neighbours 6 O at 2.12–2.22 Å
In ×3 at 0.2934 0.0000 0.5000; neighbours 6 O at 2.09–2.20 Å
Te ×1 at 0.0000 0.0000 0.0000; neighbours 6 O at 1.91 Å
Te ×2 at 0.3333 0.6667 0.5086; neighbours 6 O at 1.92 Å
O ×6 at 0.0861 0.8803 0.7802; neighbours 1 Te at 1.91 Å, 2 In at 2.09–2.22 Å
O ×6 at 0.4603 0.5889 0.7325; neighbours 1 Te at 1.92 Å, 2 In at 2.12–2.20 Å
O ×6 at 0.2208 0.7608 0.2846; neighbours 1 Te at 1.92 Å, 2 In at 2.15–2.18 Å
Volume 108.9 Å³ per formula unit, formation energy -1.665 eV/atom

### In6TeO12
Space group R-3 (No. 148), 57 atoms in the conventional cell
Cell: a = 9.406 Å, c = 8.957 Å
In ×18 at 0.6307 0.5481 0.6889; neighbours 7 O at 2.06–2.68 Å
Te ×3 at 0.0000 0.0000 0.0000; neighbours 6 O at 1.92 Å
O ×18 at 0.1569 0.1840 0.8842; neighbours 1 Te at 1.92 Å, 3 In at 2.23–2.68 Å
O ×18 at 0.8651 0.5539 0.7296; neighbours 4 In at 2.06–2.24 Å
Volume 228.8 Å³ per formula unit, formation energy -1.795 eV/atom

* * *

In2O3 polymorphs (±0.8 kcal/mol)

a) P1, 68.2 Å³ per formula unit, relative energy 33.1 kcal/mol; a = 10.846 Å, b = 11.265 Å, c = 11.278 Å, α = 91.9 °, β = 97.3 °, γ = 93.3 °
   In: 4 to 7 O at 1.99–2.97 Å, 0 to 1 In at 2.61–2.80 Å
   O: 3 to 5 In at 1.99–2.97 Å, 0 to 1 O at 1.48–1.50 Å

b) Pbcn, 60.3 Å³ per formula unit, relative energy 4.0 kcal/mol; a = 7.917 Å, b = 5.475 Å, c = 5.569 Å
   In: 6 O at 2.12–2.28 Å
   O: 4 In at 2.12–2.28 Å

c) Pnma, 62.8 Å³ per formula unit, relative energy 12.8 kcal/mol; a = 14.168 Å, b = 3.271 Å, c = 5.417 Å
   In: 6 O at 2.07–2.41 Å
   O: 3 to 5 In at 2.07–2.41 Å

d) P2_1/c, 62.9 Å³ per formula unit, relative energy 10.2 kcal/mol; a = 3.328 Å, b = 10.451 Å, c = 7.372 Å, β = 100.9 °
   In: 5 to 6 O at 2.04–2.28 Å
   O: 3 to 4 In at 2.04–2.28 Å

e) R-3c, 62.4 Å³ per formula unit, relative energy 1.9 kcal/mol; a = 5.467 Å, c = 14.452 Å
   In: 6 O at 2.11–2.24 Å
   O: 4 In at 2.11–2.24 Å

f) Ia-3, 64.1 Å³ per formula unit, relative energy 0.0 kcal/mol; a = 10.085 Å
   In: 6 O at 2.12–2.21 Å
   O: 4 In at 2.12–2.21 Å

g) Pbca, 61.3 Å³ per formula unit, relative energy 3.1 kcal/mol; a = 5.474 Å, b = 5.657 Å, c = 15.830 Å
   In: 6 O at 2.09–2.26 Å
   O: 4 In at 2.09–2.26 Å

* * *

Lowest-energy products of mixtures of solids, 0 K

2 In2O3 + 3 U ⟶ 4 In + 3 UO2   -14.65 ± 0.3 eV
5 GeS2 + 6 Np ⟶ 5 Ge + 2 Np3S5   -25.30 ± 1.8 eV

* * *

QInO3 (Pnma), Q = La, Gd, Tb, Ho, Er and Tm (±0.03 eV per atom)

- LaInO3: a 5.933 Å, b 8.174 Å, c 5.700 Å, formation energy -14.34 eV per formula unit
- GdInO3: a 5.845 Å, b 8.041 Å, c 5.517 Å, formation energy -14.31 eV per formula unit
- TbInO3: a 5.818 Å, b 8.048 Å, c 5.491 Å, formation energy -14.39 eV per formula unit
- HoInO3: a 5.783 Å, b 8.059 Å, c 5.452 Å, formation energy -14.50 eV per formula unit
- ErInO3: a 5.768 Å, b 8.054 Å, c 5.436 Å, formation energy -14.54 eV per formula unit
- TmInO3: a 5.745 Å, b 8.072 Å, c 5.415 Å, formation energy -14.49 eV per formula unit

* * *

Coordination of In by O alone, 3658 crystal sites

- 6: share 91%
- 7: share 3%
- other: share 6%